## Bond lengths by coordination number (computed, machine-learned potential)

- K–Br: neighbours 8, average length, median 3.35 Å, average length, middle 80% 3.31–3.48 Å, crystals 15, example KInBr4
- Rb–Br: neighbours 8, average length, median 3.52 Å, average length, middle 80% 3.46–3.61 Å, crystals 22, example Rb7Nd11Te12Br16O36
- Cs–Br: neighbours 8, average length, median 3.63 Å, average length, middle 80% 3.56–3.75 Å, crystals 19, example Cs3CoBr5

* * *

| bond | neighbours | average length, median (Å) | average length, middle 80% (Å) | crystals | example |
| --- | --- | --- | --- | --- | --- |
| Li(I)–Br | 6 | 2.70 | 2.65–2.76 | 16 | Cs2LiLaBr6 |
| Na(I)–Br | 6 | 2.84 | 2.80–2.96 | 23 | Na3LuBr6 |
| K(I)–Br | 6 | 3.03 | 3.01–3.06 | 14 | Rb2KAlBr6 |
| Rb(I)–Br | 6 | 3.15 | 3.12–3.32 | 14 | Cs2RbYBr6 |
| Cs(I)–Br | 6 | 3.29 | 3.27–3.31 | 10 | Cs3GaBr6 |

* * *

bond  neighbours  average length, median (Å)  average length, middle 80% (Å)  crystals  example
Li–I  6           2.91                        2.88–2.99                       37        Cs2LiNdI6
Na–I  6           3.04                        3.03–3.20                       51        Na2UI6
K–I   6           3.25                        3.23–3.49                       38        K3MoI6
Rb–I  6           3.35                        3.33–3.61                       33        RbK2AsI6
Cs–I  6           3.49                        3.47–3.81                       18        CsI